## Crystal structures (computed, ±6 kJ/mol per atom)

### U3Cu2Sb3
Space group P6_3/mmc (No. 194), 16 atoms in the conventional cell
Cell: a = 4.413 Å, c = 22.803 Å
U ×4 at 0.6667 0.3333 0.9228; neighbours 6 Sb at 3.10–3.17 Å, 3 Cu at 3.59 Å, 10 U at 3.94–4.41 Å
U ×2 at 0.3333 0.6667 0.2500; neighbours 6 Cu at 2.91 Å, 6 Sb at 3.27 Å, 8 U at 3.94–4.41 Å
Cu ×4 at 0.0000 0.0000 0.6882; neighbours 3 Sb at 2.63 Å, 1 Cu at 2.82 Å, 6 U at 2.91–3.59 Å
Sb ×4 at 0.3333 0.6667 0.6601; neighbours 3 Cu at 2.63 Å, 6 U at 3.17–3.27 Å
Sb ×2 at 0.0000 0.0000 0.0000; neighbours 6 U at 3.10 Å
Volume 192.3 Å³ per formula unit, formation energy -387 kJ/mol
Same arrangement of atoms: Ce3Au2Sb3

### K3FeO2
Space group P4_12_12 (No. 92), 24 atoms in the conventional cell
Cell: a = 6.084 Å, c = 14.223 Å
K ×4 at 0.9692 0.9692 0.5000; neighbours 2 O at 2.53 Å
K ×8 at 0.5114 0.0108 0.1250; neighbours 4 O at 2.79–2.85 Å
Fe ×4 at 0.0014 0.9986 0.7500; neighbours 2 O at 1.79 Å
O ×8 at 0.7910 0.7946 0.2561; neighbours 1 Fe at 1.79 Å, 5 K at 2.53–2.85 Å
Volume 131.6 Å³ per formula unit, formation energy -720 kJ/mol

### Sb7O6F9
Space group Aem2 (No. 39), 88 atoms in the conventional cell
Cell: a = 5.519 Å, b = 44.470 Å, c = 5.933 Å
Sb ×8 at 0.2072 0.1740 0.6209; neighbours 2 F at 1.93–2.01 Å, 1 O at 1.97 Å
Sb ×8 at 0.2498 0.0265 0.7118; neighbours 2 O at 1.97 Å, 1 F at 2.00 Å
Sb ×4 at 0.2284 0.2500 0.2342; neighbours 3 F at 1.92–1.96 Å
Sb ×8 at 0.1947 0.1048 0.3664; neighbours 3 O at 1.97–2.03 Å
O ×4 at 0.5000 0.0000 0.0834; neighbours 2 Sb at 1.97 Å
O ×8 at 0.9519 0.1462 0.9086; neighbours 2 Sb at 1.97–2.03 Å
O ×8 at 0.9359 0.0917 0.1605; neighbours 2 Sb at 1.97 Å
O ×4 at 0.0000 0.5000 0.0819; neighbours 2 Sb at 1.97 Å
F ×8 at 0.2569 0.0443 0.4024; neighbours 1 Sb at 2.00 Å
F ×8 at 0.4743 0.1458 0.6244; neighbours 1 Sb at 1.93 Å
F ×4 at 0.4416 0.2500 0.6330; neighbours 1 Sb at 1.92 Å
F ×8 at 0.3605 0.3041 0.3601; neighbours 1 Sb at 2.01 Å
F ×8 at 0.1385 0.2206 0.0016; neighbours 1 Sb at 1.96 Å
Volume 364.0 Å³ per formula unit, formation energy -4139 kJ/mol

### KFe3P2O12
Space group Pmc2_1 (No. 26), 36 atoms in the conventional cell
Cell: a = 6.095 Å, b = 7.461 Å, c = 9.755 Å
K ×2 at 0.0000 0.0507 0.0425; neighbours 13 O at 2.72–3.41 Å
Fe ×4 at 0.7295 0.4440 0.4926; neighbours 6 O at 1.64–2.12 Å
Fe ×2 at 0.5000 0.8428 0.2609; neighbours 5 O at 1.86–2.17 Å
P ×2 at 0.0000 0.6743 0.2569; neighbours 4 O at 1.51–1.54 Å
P ×2 at 0.5000 0.7912 0.5775; neighbours 4 O at 1.53 Å
O ×4 at 0.7815 0.2451 0.4290; neighbours 1 Fe at 1.64 Å, 1 K at 2.81 Å
O ×2 at 0.0000 0.4231 0.6172; neighbours 1 P at 1.54 Å, 2 Fe at 2.05 Å
O ×2 at 0.0000 0.5443 0.3798; neighbours 1 P at 1.54 Å, 2 Fe at 2.12 Å, 1 K at 3.41 Å
O ×4 at 0.7091 0.6777 0.5817; neighbours 1 P at 1.53 Å, 1 Fe at 1.95 Å, 1 K at 2.72 Å
O ×2 at 0.5000 0.5059 0.3827; neighbours 2 Fe at 1.82 Å
O ×2 at 0.5000 0.3615 0.6023; neighbours 3 Fe at 1.87–2.17 Å
O ×4 at 0.8024 0.7960 0.2629; neighbours 1 P at 1.51 Å, 1 Fe at 1.88 Å, 2 K at 3.11–3.19 Å
O ×2 at 0.5000 0.9089 0.4484; neighbours 1 P at 1.53 Å, 1 Fe at 1.89 Å, 2 K at 3.20 Å
O ×2 at 0.5000 0.9219 0.6978; neighbours 1 P at 1.53 Å, 1 Fe at 1.86 Å, 2 K at 3.41 Å
Volume 221.8 Å³ per formula unit, formation energy -2998 kJ/mol

### TmGaO3
Space group P6_3/mmc (No. 194), 10 atoms in the conventional cell
Cell: a = 3.463 Å, c = 11.543 Å
Tm ×2 at 0.0000 0.0000 0.5000; neighbours 8 O at 2.23–2.89 Å
Ga ×2 at 0.6667 0.3333 0.7500; neighbours 5 O at 1.89–2.00 Å
O ×4 at 0.6667 0.3333 0.5865; neighbours 1 Ga at 1.89 Å, 3 Tm at 2.23 Å
O ×2 at 0.0000 0.0000 0.7500; neighbours 3 Ga at 2.00 Å, 2 Tm at 2.89 Å
Volume 59.9 Å³ per formula unit, formation energy -1502 kJ/mol
Same arrangement of atoms: YLuO3, YbAlO3, YTiO3, TmAlO3

### MgClO
Space group R3m (No. 160), 9 atoms in the conventional cell
Cell: a = 3.414 Å, c = 14.127 Å
Mg ×3 at 0.3333 0.6667 0.6619; neighbours 3 O at 2.05 Å, 3 Cl at 2.58 Å
Cl ×3 at 0.0000 0.0000 0.4462; neighbours 3 Mg at 2.58 Å
O ×3 at 0.0000 0.0000 0.6223; neighbours 3 Mg at 2.05 Å
Volume 47.5 Å³ per formula unit, formation energy -486 kJ/mol

### Na2MgSb2
Space group C2/m (No. 12), 10 atoms in the conventional cell
Cell: a = 5.323 Å, b = 4.355 Å, c = 11.906 Å, β = 97.09 °
Na ×4 at 0.7841 0.5000 0.1366; neighbours 4 Sb at 3.13–3.49 Å, 6 Na at 3.44–3.89 Å
Mg ×2 at 0.0000 0.5000 0.5000; neighbours 6 Sb at 2.89–3.05 Å, 4 Mg at 3.44 Å
Sb ×4 at 0.6637 0.5000 0.6727; neighbours 3 Mg at 2.89–3.05 Å, 4 Na at 3.13–3.49 Å
Volume 136.9 Å³ per formula unit, formation energy -118 kJ/mol

### TlGeF3
Space group P2_1/m (No. 11), 10 atoms in the conventional cell
Cell: a = 4.767 Å, b = 5.850 Å, c = 7.193 Å, β = 104.65 °
Tl ×2 at 0.8315 0.2500 0.1895; neighbours 6 F at 2.82–2.94 Å
Ge ×2 at 0.5758 0.2500 0.6456; neighbours 3 F at 1.82 Å
F ×4 at 0.6884 0.0287 0.8303; neighbours 1 Ge at 1.84 Å, 3 Tl at 2.82–2.94 Å
F ×2 at 0.7912 0.7500 0.3218; neighbours 1 Ge at 1.82 Å
Volume 97.1 Å³ per formula unit, formation energy -1000 kJ/mol

## Crystal structure (±0.03 eV per atom)

### BaNdEuWO6
Space group F-43m (No. 216), 40 atoms in the conventional cell
Cell: a = 8.455 Å
Ba ×4 at 0.7500 0.7500 0.7500; neighbours 12 O at 2.99 Å
Nd ×4 at 0.0000 0.5000 0.5000; neighbours 6 O at 2.28 Å
Eu ×4 at 0.2500 0.2500 0.2500; neighbours 12 O at 2.99 Å
W ×4 at 0.0000 0.0000 0.5000; neighbours 6 O at 1.95 Å
O ×24 at 0.7691 0.0000 0.5000; neighbours 1 W at 1.95 Å, 1 Nd at 2.28 Å, 2 Eu at 2.99 Å, 2 Ba at 2.99 Å
Volume 151.1 Å³ per formula unit, formation energy -29.99 eV per formula unit